# Reactions of H2O with oxides of the alkali metals (calculated, ±0.1 eV)

element  reaction             energy per formula unit of product (eV)  change in volume (%)
Li       Li2O + H2O ⟶ 2 LiHO  -0.40                                    -3.3
Na       Na2O + H2O ⟶ 2 NaHO  -0.73                                    -18.4
K        K2O + H2O ⟶ 2 KHO    -1.03                                    -14.9
Rb       Rb2O + H2O ⟶ 2 RbHO  -1.09                                    -13.3
Cs       Cs2O + H2O ⟶ 2 CsHO  -1.02                                    -14.7